Mo3Te2S4 polymorphs (computed, machine-learned potential, ±6 kJ/mol)

A) P3m1, 258.1 Å³ per formula unit, relative energy 2.8 kJ/mol
   Te: 3 Mo at 2.67 Å, 6 Te at 3.26 Å
   Mo: 0 to 6 S at 2.42 Å, 0 to 6 Te at 2.67 Å, 0 to 6 Mo at 3.26 Å
   S: 3 Mo at 2.42 Å
B) P-6m2, 267.7 Å³ per formula unit, relative energy 0.0 kJ/mol
   Te: 3 Mo at 2.68 Å, 6 Te at 3.26 Å
   Mo: 0 to 6 S at 2.42 Å, 0 to 6 Te at 2.68 Å, 0 to 6 Mo at 3.26 Å
   S: 3 Mo at 2.42 Å


Relaxed crystal structures (±1.2 kcal/mol per atom)

Na4Mo6H40N2TeO40
Space group P1 (No. 1), 93 atoms in the conventional cell
Cell: a = 9.779 Å, b = 9.937 Å, c = 11.069 Å, α = 77.28 °, β = 70.50 °, γ = 78.53 °
Na: neighbours 5 to 6 O at 2.25–3.03 Å
Te: neighbours 4 O at 1.84–2.24 Å
Mo: neighbours 4 to 6 O at 1.70–2.44 Å, 0 to 1 N at 1.77 Å, 0 to 1 H at 1.70 Å
H: neighbours 0 to 1 O at 0.96–1.01 Å, 0 to 1 Mo at 1.70 Å, 0 to 1 N at 1.03 Å
N: neighbours 1 H at 1.03 Å, 1 Mo at 1.77 Å
O: neighbours 0 to 2 Mo at 1.70–2.44 Å, 0 to 2 H at 0.96–1.01 Å, 0 to 2 Na at 2.25–3.03 Å, 0 to 1 Te at 1.84–2.24 Å, 0 to 1 O at 1.34–1.45 Å
Volume 979.8 Å³ per formula unit, formation energy -2374 kcal/mol

Er2AgSb3
Space group P1 (No. 1), 6 atoms in the conventional cell
Cell: a = 3.368 Å, b = 3.985 Å, c = 12.035 Å, α = 82.44 °, β = 85.22 °, γ = 80.17 °
Er ×1 at 0.1122 0.0700 0.8380; neighbours 8 Sb at 3.00–3.86 Å, 5 Er at 3.37–4.15 Å
Er ×1 at 0.7928 0.8340 0.1765; neighbours 8 Sb at 3.02–3.87 Å, 5 Er at 3.37–4.15 Å, 1 Ag at 3.37 Å
Ag ×1 at 0.7408 0.7424 0.4593; neighbours 5 Sb at 2.68–3.33 Å, 2 Ag at 3.37 Å, 1 Er at 3.37 Å
Sb ×1 at 0.2331 0.2647 0.3345; neighbours 4 Ag at 2.81–3.33 Å, 4 Er at 3.02–3.47 Å
Sb ×1 at 0.6656 0.6361 0.6843; neighbours 1 Ag at 2.68 Å, 4 Er at 3.00–3.43 Å
Sb ×1 at 0.4555 0.4527 0.0073; neighbours 8 Er at 3.09–3.87 Å
Volume 157.4 Å³ per formula unit, formation energy -82 kcal/mol

AlF3
Space group P1 (No. 1), 100 atoms in the conventional cell
Cell: a = 10.133 Å, b = 10.364 Å, c = 11.205 Å, α = 94.27 °, β = 90.05 °, γ = 91.82 °
Al: neighbours 5 to 6 F at 1.66–1.96 Å
F: neighbours 1 to 2 Al at 1.66–1.96 Å
Volume 46.9 Å³ per formula unit, formation energy -348 kcal/mol

DyFe2O4
Space group R-3m (No. 166), 21 atoms in the conventional cell
Cell: a = 3.485 Å, c = 24.763 Å
Dy ×3 at 0.0000 0.0000 0.5000; neighbours 8 O at 2.26–3.17 Å
Fe ×6 at 0.3333 0.6667 0.3792; neighbours 5 O at 1.95–2.10 Å
O ×6 at 0.3333 0.6667 0.4581; neighbours 1 Fe at 1.95 Å, 3 Dy at 2.26 Å
O ×6 at 0.0000 0.0000 0.6279; neighbours 4 Fe at 2.02–2.10 Å, 1 Dy at 3.17 Å
Volume 86.8 Å³ per formula unit, formation energy -387 kcal/mol


Mixtures of solids and their lowest-energy products at 0 K

MoTe2 + Bi: no products of lower energy found
RbBr + 2 HfBr4 → RbHf2Br9   -136 ± 8 kJ/mol
MgTe + Tb2Te3: no products of lower energy found


MgZn2Mo2Te2O12 polymorphs (±7 meV/atom)

A) P1, 260.9 Å³ per formula unit, energy above the lowest 0 meV/atom; a = 5.022 Å, b = 5.230 Å, c = 9.946 Å, α = 91.1 °, β = 92.5 °, γ = 91.4 °
   Mg: 4 O at 1.94–1.97 Å
   Zn: 5 to 6 O at 1.98–2.34 Å
   Te: 4 O at 1.88–2.11 Å
   Mo: 5 O at 1.79–2.44 Å
   O: 0 to 1 Te at 1.88–2.11 Å, 0 to 2 Zn at 1.98–2.34 Å, 0 to 1 Mo at 1.79–2.44 Å, 0 to 1 Mg at 1.94–1.97 Å
B) P2, 262.1 Å³ per formula unit, energy above the lowest 2 meV/atom; a = 5.020 Å, b = 9.995 Å, c = 5.228 Å, β = 91.9 °
   Mg: 4 O at 1.94–1.96 Å
   Zn: 6 O at 2.03–2.26 Å
   Te: 4 O at 1.89–2.07 Å
   Mo: 4 to 6 O at 1.79–2.63 Å
   O: 0 to 1 Te at 1.89–2.07 Å, 0 to 2 Zn at 2.03–2.26 Å, 0 to 1 Mo at 1.79–2.63 Å, 0 to 1 Mg at 1.94–1.96 Å


Relaxed crystal structures (±5 kJ/mol per atom)

Mo2TeSe2S
Space group P3m1 (No. 156), 12 atoms in the conventional cell
Cell: a = 3.297 Å, c = 35.834 Å
Te ×1 at 0.0000 0.0000 0.4138; neighbours 3 Mo at 2.68 Å, 6 Te at 3.30 Å
Te ×1 at 0.0000 0.0000 0.5192; neighbours 3 Mo at 2.68 Å, 6 Te at 3.30 Å
Mo ×1 at 0.6667 0.3333 0.1030; neighbours 6 S at 2.43 Å
Mo ×1 at 0.6667 0.3333 0.4665; neighbours 6 Te at 2.68 Å, 6 Mo at 3.30 Å
Mo ×1 at 0.0000 0.0000 0.2763; neighbours 6 Se at 2.52 Å
Mo ×1 at 0.0000 0.0000 0.6572; neighbours 6 Se at 2.52 Å
Se ×1 at 0.6667 0.3333 0.3226; neighbours 3 Mo at 2.52 Å
Se ×1 at 0.6667 0.3333 0.7034; neighbours 3 Mo at 2.52 Å
Se ×1 at 0.6667 0.3333 0.2301; neighbours 3 Mo at 2.52 Å
Se ×1 at 0.6667 0.3333 0.6108; neighbours 3 Mo at 2.53 Å
S ×1 at 0.0000 0.0000 0.0606; neighbours 3 Mo at 2.43 Å
S ×1 at 0.0000 0.0000 0.1453; neighbours 3 Mo at 2.43 Å
Volume 168.6 Å³ per formula unit, formation energy -373 kJ/mol

Sc5Hf5Ge6
Space group Amm2 (No. 38), 32 atoms in the conventional cell
Cell: a = 5.613 Å, b = 13.665 Å, c = 7.916 Å
Hf ×4 at 0.0000 0.3771 0.6220; neighbours 5 Ge at 2.70–3.03 Å, 6 Sc at 3.34–3.42 Å, 4 Hf at 3.36–3.42 Å
Hf ×2 at 0.0000 0.0000 0.7549; neighbours 5 Ge at 2.70–3.04 Å, 4 Sc at 3.35 Å, 6 Hf at 3.36–3.41 Å
Hf ×4 at 0.5000 0.1230 0.8760; neighbours 5 Ge at 2.70–3.03 Å, 5 Sc at 3.34–3.38 Å, 5 Hf at 3.36–3.42 Å
Sc ×2 at 0.5000 0.0000 0.2469; neighbours 5 Ge at 2.70–3.03 Å, 4 Sc at 3.35 Å, 6 Hf at 3.38–3.42 Å
Sc ×8 at 0.2493 0.8331 0.5006; neighbours 3 Sc at 2.80–3.35 Å, 6 Ge at 2.81 Å, 5 Hf at 3.34–3.36 Å
Ge ×4 at 0.0000 0.1956 0.8043; neighbours 5 Hf at 2.70–3.03 Å, 4 Sc at 2.81 Å
Ge ×2 at 0.0000 0.0000 0.3903; neighbours 3 Hf at 2.71–2.89 Å, 6 Sc at 2.81–3.03 Å
Ge ×4 at 0.5000 0.8050 0.1960; neighbours 5 Sc at 2.70–2.82 Å, 4 Hf at 2.72–3.03 Å
Ge ×2 at 0.5000 0.0000 0.6088; neighbours 4 Hf at 2.70–3.04 Å, 5 Sc at 2.81–2.86 Å
Volume 303.6 Å³ per formula unit, formation energy -1287 kJ/mol

Ba3Fe2BrO5
Space group P4/mmm (No. 123), 11 atoms in the conventional cell
Cell: a = 4.042 Å, c = 11.929 Å
Ba ×1 at 0.0000 0.0000 0.0000; neighbours 12 O at 2.86–3.03 Å
Ba ×2 at 0.0000 0.0000 0.6813; neighbours 4 O at 2.54 Å, 4 Br at 3.58 Å
Fe ×2 at 0.5000 0.5000 0.8402; neighbours 5 O at 1.91–2.05 Å
Br ×1 at 0.5000 0.5000 0.5000; neighbours 8 Ba at 3.58 Å
O ×4 at 0.5000 0.0000 0.8103; neighbours 2 Fe at 2.05 Å, 4 Ba at 2.54–3.03 Å
O ×1 at 0.5000 0.5000 0.0000; neighbours 2 Fe at 1.91 Å, 4 Ba at 2.86 Å
Volume 194.9 Å³ per formula unit, formation energy -2549 kJ/mol

LiMn2O3F
Space group Cm (No. 8), 28 atoms in the conventional cell
Cell: a = 10.382 Å, b = 5.722 Å, c = 5.909 Å, β = 123.41 °
Li ×2 at 0.0040 0.5000 0.5092; neighbours 4 O at 2.04–2.10 Å, 2 F at 2.08 Å
Li ×2 at 0.8567 0.0000 0.0878; neighbours 2 F at 1.93 Å, 2 O at 1.94–2.07 Å
Mn ×2 at 0.1423 0.0000 0.9074; neighbours 4 O at 1.98–2.04 Å
Mn ×2 at 0.0013 0.5000 0.9835; neighbours 4 O at 1.80–1.95 Å, 2 F at 2.00 Å
Mn ×4 at 0.7575 0.7552 0.5073; neighbours 5 O at 1.87–2.12 Å, 1 F at 2.32 Å, 1 Mn at 2.80 Å
O ×4 at 0.0006 0.2737 0.7721; neighbours 3 Mn at 1.80–2.12 Å, 1 Li at 2.04 Å
O ×2 at 0.2380 0.5000 0.6950; neighbours 2 Mn at 1.87 Å, 2 Li at 1.94–2.04 Å
O ×2 at 0.7769 0.5000 0.7540; neighbours 4 Mn at 1.95–2.04 Å
O ×2 at 0.7632 0.5000 0.3082; neighbours 3 Mn at 1.90–1.98 Å, 1 Li at 2.10 Å
O ×2 at 0.2200 0.5000 0.2429; neighbours 3 Mn at 1.92–1.97 Å, 1 Li at 2.07 Å
F ×4 at 0.9907 0.2684 0.2265; neighbours 2 Li at 1.93–2.08 Å, 2 Mn at 2.00–2.32 Å
Volume 73.3 Å³ per formula unit, formation energy -1539 kJ/mol


Mixtures of solids and their lowest-energy products at 0 K

MoTe2 + Na2Te: no products of lower energy found
OsTe2 + 2 Be = Os + 2 BeTe   -166 ± 18 kJ/mol
ScCl3 + Zr: no products of lower energy found
NdI3 + Rh: no products of lower energy found
AsF3 + NiF2: no products of lower energy found
BeO + MoO2: no products of lower energy found
2 B2O3 + CaO = CaB4O7   -182 ± 19 kJ/mol
IrF4 + BF3: no products of lower energy found


MoTe2 + 2 Pb ⟶ Mo + 2 PbTe   -0.37 ± 0.19 eV
3 Y2O3 + Re2O7 ⟶ 2 Y3ReO8   -2.15 ± 0.4 eV
CdTe + Cu: no products of lower energy found
Co2S3 + 2 Y ⟶ 2 Co + Y2S3   -9.60 ± 0.2 eV
Rh2Se3 + 2 Dy ⟶ 2 Rh + Dy2Se3   -8.32 ± 0.3 eV
2 Tc2O7 + 7 Ce ⟶ 4 Tc + 7 CeO2   -58.09 ± 0.5 eV
HfCl4 + BaCl2: no products of lower energy found
10 ZnO + 4 Nb ⟶ 9 Zn + 2 NbO2 + ZnNb2O6   -3.90 ± 0.5 eV
In2Se3 + PdSe: no products of lower energy found
LiCl + CeCl3: no products of lower energy found


MnMoTeO6 polymorphs (±7 meV/atom)

a) P2_12_12, 120.1 Å³ per formula unit, energy above the lowest 0 meV/atom; a = 5.107 Å, b = 5.277 Å, c = 8.916 Å
   Mn (0.000, 0.500, 0.024): 6 O at 2.12–2.30 Å
   Te (0.500, 0.500, 0.749): 4 O at 1.88–2.11 Å
   Mo (0.000, 0.000, 0.689): 4 O at 1.71–1.87 Å
   O (0.215, 0.176, 0.114): 1 Te at 1.88 Å, 2 Mn at 2.12–2.19 Å
   O (0.253, 0.187, 0.791): 1 Mo at 1.87 Å, 1 Te at 2.11 Å, 1 Mn at 2.30 Å
   O (0.658, 0.705, 0.428): 1 Mo at 1.71 Å
b) P-42_1m, 119.5 Å³ per formula unit, energy above the lowest 4 meV/atom; a = 5.196 Å, c = 8.855 Å
   Mn (0.000, 0.000, 0.500): 8 O at 2.13–2.60 Å
   Te (0.000, 0.500, 0.248): 4 O at 1.89–2.10 Å
   Mo (0.500, 0.000, 0.189): 4 O at 1.71–1.86 Å
   O (0.316, 0.816, 0.071): 1 Mo at 1.71 Å
   O (0.281, 0.219, 0.294): 1 Mo at 1.86 Å, 1 Te at 2.10 Å, 2 Mn at 2.60 Å
   O (0.804, 0.304, 0.386): 1 Te at 1.89 Å, 2 Mn at 2.13 Å